Relaxed crystal structures (computed, ±5 kJ/mol per atom)

### Cs2HgBr4
Space group P2_1/c (No. 14), 28 atoms in the conventional cell
Cell: a = 7.661 Å, b = 10.081 Å, c = 15.744 Å, β = 117.24 °
Cs ×4 at 0.1245 0.6091 0.3925; neighbours 9 Br at 3.59–4.62 Å
Cs ×4 at 0.5465 0.4915 0.8256; neighbours 9 Br at 3.54–4.42 Å
Hg ×4 at 0.8334 0.7159 0.0742; neighbours 4 Br at 2.57–2.62 Å
Br ×4 at 0.8173 0.4618 0.0797; neighbours 1 Hg at 2.57 Å, 5 Cs at 3.58–4.62 Å
Br ×4 at 0.6168 0.8362 0.9128; neighbours 1 Hg at 2.61 Å, 5 Cs at 3.68–4.08 Å
Br ×4 at 0.1838 0.8150 0.1300; neighbours 1 Hg at 2.61 Å, 4 Cs at 3.60–3.71 Å
Br ×4 at 0.7348 0.8080 0.2020; neighbours 1 Hg at 2.62 Å, 4 Cs at 3.54–3.75 Å
Volume 270.3 Å³ per formula unit, formation energy -988 kJ/mol

---

### VP3O9
Space group P2_12_12_1 (No. 19), 52 atoms in the conventional cell
Cell: a = 8.327 Å, b = 8.379 Å, c = 8.964 Å
V ×4 at 0.1253 0.0960 0.1378; neighbours 6 O at 1.96–2.07 Å
P ×4 at 0.0646 0.9482 0.8291; neighbours 4 O at 1.48–1.61 Å
P ×4 at 0.0666 0.7276 0.0774; neighbours 4 O at 1.49–1.59 Å
P ×4 at 0.2198 0.5605 0.5512; neighbours 4 O at 1.48–1.61 Å
O ×4 at 0.0129 0.7900 0.9181; neighbours 2 P at 1.59–1.61 Å
O ×4 at 0.0690 0.1420 0.3502; neighbours 1 P at 1.49 Å, 1 V at 2.00 Å
O ×4 at 0.1078 0.5271 0.6939; neighbours 2 P at 1.59 Å
O ×4 at 0.1324 0.9033 0.6826; neighbours 1 P at 1.48 Å, 1 V at 2.06 Å
O ×4 at 0.1370 0.8628 0.1635; neighbours 1 P at 1.49 Å, 1 V at 1.97 Å
O ×4 at 0.1156 0.5914 0.4194; neighbours 1 P at 1.49 Å, 1 V at 2.07 Å
O ×4 at 0.1517 0.3260 0.0930; neighbours 1 P at 1.48 Å, 1 V at 1.98 Å
O ×4 at 0.1651 0.0527 0.9258; neighbours 1 P at 1.49 Å, 1 V at 1.96 Å
O ×4 at 0.2018 0.6090 0.0261; neighbours 2 P at 1.57 Å
Volume 156.4 Å³ per formula unit, formation energy -3109 kJ/mol

---

### Ca2CuAg
Space group Amm2 (No. 38), 8 atoms in the conventional cell
Cell: a = 4.419 Å, b = 4.123 Å, c = 11.111 Å
Ca ×2 at 0.5000 0.5000 0.3577; neighbours 3 Ag at 3.12–3.22 Å, 4 Cu at 3.13 Å, 8 Ca at 3.85–4.12 Å
Ca ×2 at 0.0000 0.0000 0.1429; neighbours 3 Cu at 3.13–3.20 Å, 4 Ag at 3.13 Å, 8 Ca at 3.85–4.12 Å
Cu ×2 at 0.0000 0.0000 0.4309; neighbours 2 Ag at 2.68 Å, 7 Ca at 3.13–3.20 Å
Ag ×2 at 0.5000 0.5000 0.0680; neighbours 2 Cu at 2.68 Å, 7 Ca at 3.12–3.22 Å
Volume 101.2 Å³ per formula unit, formation energy -62 kJ/mol

Relaxed crystal structures (±0.05 eV per atom)

### LiTm6B3O14
Space group P2_1/c (No. 14), 96 atoms in the conventional cell
Cell: a = 8.232 Å, b = 15.306 Å, c = 11.810 Å, β = 132.61 °
Li ×4 at 0.6094 0.3921 0.9344; neighbours 5 O at 1.99–2.47 Å
Tm ×4 at 0.9500 0.1787 0.8062; neighbours 7 O at 2.20–2.37 Å
Tm ×4 at 0.5123 0.6748 0.5542; neighbours 8 O at 2.23–2.97 Å
Tm ×4 at 0.6509 0.6433 0.9256; neighbours 8 O at 2.21–2.84 Å
Tm ×4 at 0.8343 0.4875 0.7837; neighbours 7 O at 2.22–2.36 Å
Tm ×4 at 0.2602 0.4963 0.5605; neighbours 7 O at 2.24–2.35 Å
Tm ×4 at 0.0884 0.3340 0.6648; neighbours 8 O at 2.17–3.13 Å
B ×4 at 0.9610 0.1732 0.5293; neighbours 3 O at 1.36 Å
B ×4 at 0.7122 0.0018 0.6460; neighbours 3 O at 1.36–1.38 Å
B ×4 at 0.5432 0.3089 0.7231; neighbours 3 O at 1.37–1.39 Å
O ×4 at 0.6174 0.2500 0.6775; neighbours 1 B at 1.39 Å, 3 Tm at 2.32–2.45 Å
O ×4 at 0.8036 0.5327 0.0915; neighbours 1 B at 1.38 Å, 3 Tm at 2.22–3.13 Å
O ×4 at 0.5617 0.5809 0.7210; neighbours 4 Tm at 2.21–2.32 Å
O ×4 at 0.6472 0.0876 0.6172; neighbours 1 B at 1.37 Å, 1 Li at 1.99 Å, 2 Tm at 2.31–2.37 Å
O ×4 at 0.9783 0.0870 0.5092; neighbours 1 B at 1.36 Å, 3 Tm at 2.35–2.73 Å
O ×4 at 0.8644 0.2059 0.5797; neighbours 1 B at 1.37 Å, 1 Li at 2.17 Å, 3 Tm at 2.30–2.97 Å
O ×4 at 0.6843 0.5502 0.2254; neighbours 1 B at 1.36 Å, 1 Li at 2.00 Å, 2 Tm at 2.24–2.35 Å
O ×4 at 0.7995 0.4019 0.6065; neighbours 4 Tm at 2.23–2.32 Å
O ×4 at 0.9711 0.0900 0.9620; neighbours 4 Tm at 2.20–2.25 Å
O ×4 at 0.7864 0.5857 0.6251; neighbours 4 Tm at 2.22–2.32 Å
O ×4 at 0.7741 0.7691 0.6226; neighbours 4 Tm at 2.17–2.28 Å
O ×4 at 0.5466 0.7782 0.7203; neighbours 1 B at 1.37 Å, 1 Li at 2.20 Å, 3 Tm at 2.38–2.84 Å
O ×4 at 0.5511 0.3960 0.7002; neighbours 1 B at 1.37 Å, 3 Tm at 2.29–2.89 Å, 1 Li at 2.47 Å
O ×4 at 0.0600 0.2330 0.5054; neighbours 1 B at 1.38 Å, 3 Tm at 2.30–2.36 Å
Volume 273.8 Å³ per formula unit, formation energy -84.65 eV per formula unit

### Zn2In2O5
Space group P6_3/mmc (No. 194), 18 atoms in the conventional cell
Cell: a = 3.410 Å, c = 22.751 Å
Zn ×4 at 0.6667 0.3333 0.8693; neighbours 4 O at 1.96–2.04 Å
In ×2 at 0.0000 0.0000 0.0000; neighbours 6 O at 2.21 Å
In ×2 at 0.6667 0.3333 0.2500; neighbours 5 O at 1.97–2.16 Å
O ×4 at 0.3333 0.6667 0.8451; neighbours 3 Zn at 2.04 Å, 1 In at 2.16 Å
O ×4 at 0.6667 0.3333 0.9554; neighbours 1 Zn at 1.96 Å, 3 In at 2.21 Å
O ×2 at 0.3333 0.6667 0.2500; neighbours 3 In at 1.97 Å
Volume 114.5 Å³ per formula unit, formation energy -16.09 eV per formula unit

### NdPdIn
Space group P-6m2 (No. 187), 3 atoms in the conventional cell
Cell: a = 4.676 Å, c = 3.628 Å
Nd ×1 at 0.6667 0.3333 0.0000; neighbours 6 In at 3.25 Å, 6 Pd at 3.25 Å, 8 Nd at 3.63–4.68 Å
In ×1 at 0.3333 0.6667 0.5000; neighbours 3 Pd at 2.70 Å, 6 Nd at 3.25 Å
Pd ×1 at 0.0000 0.0000 0.5000; neighbours 3 In at 2.70 Å, 6 Nd at 3.25 Å
Volume 68.7 Å³ per formula unit, formation energy -2.37 eV per formula unit
Same arrangement of atoms: YbAuGe, LiBaSi, DyAlGa

### Sr2Cu2EuTaO8
Space group P4/mmm (No. 123), 14 atoms in the conventional cell
Cell: a = 3.893 Å, c = 11.543 Å
Sr ×2 at 0.0000 0.0000 0.2005; neighbours 12 O at 2.78–3.02 Å
Eu ×1 at 0.0000 0.0000 0.5000; neighbours 8 O at 2.44 Å
Ta ×1 at 0.5000 0.5000 0.0000; neighbours 6 O at 1.95 Å
Cu ×2 at 0.5000 0.5000 0.3583; neighbours 5 O at 1.95–2.18 Å
O ×2 at 0.5000 0.5000 0.1693; neighbours 1 Ta at 1.95 Å, 1 Cu at 2.18 Å, 4 Sr at 2.78 Å
O ×2 at 0.5000 0.0000 0.0000; neighbours 2 Ta at 1.95 Å, 4 Sr at 3.02 Å
O ×4 at 0.5000 0.0000 0.3727; neighbours 2 Cu at 1.95 Å, 2 Eu at 2.44 Å, 2 Sr at 2.78 Å
Volume 174.9 Å³ per formula unit, formation energy -36.69 eV per formula unit
Same arrangement of atoms: Sr2Cu2NdTaO8, Ba2Cu2NdNbO8, Sr2Cu2GdTaO8

### Li2Mn2F7
Space group P2_1 (No. 4), 44 atoms in the conventional cell
Cell: a = 7.688 Å, b = 5.221 Å, c = 12.732 Å, β = 97.41 °
Li ×2 at 0.1516 0.7668 0.0888; neighbours 4 F at 1.86–1.98 Å
Li ×2 at 0.2204 0.2368 0.4149; neighbours 4 F at 1.84–2.07 Å
Li ×2 at 0.2698 0.7616 0.6106; neighbours 4 F at 1.91–2.02 Å
Li ×2 at 0.3673 0.4297 0.9805; neighbours 4 F at 1.83–1.97 Å
Mn ×2 at 0.0732 0.7592 0.8151; neighbours 6 F at 1.81–2.13 Å
Mn ×2 at 0.0249 0.2541 0.6143; neighbours 6 F at 2.06–2.13 Å
Mn ×2 at 0.4227 0.2468 0.1918; neighbours 6 F at 1.83–2.10 Å
Mn ×2 at 0.4719 0.7483 0.3902; neighbours 6 F at 2.06–2.14 Å
F ×2 at 0.0310 0.0588 0.8789; neighbours 1 Mn at 1.81 Å, 1 Li at 1.86 Å
F ×2 at 0.9736 0.8950 0.6811; neighbours 2 Mn at 1.91–2.12 Å, 1 Li at 1.98 Å
F ×2 at 0.1686 0.0965 0.1570; neighbours 1 Li at 1.92 Å, 2 Mn at 2.10–2.11 Å
F ×2 at 0.2211 0.8976 0.3746; neighbours 1 Li at 1.84 Å, 2 Mn at 2.06 Å
F ×2 at 0.1710 0.6304 0.9455; neighbours 2 Li at 1.84–1.98 Å, 1 Mn at 1.86 Å
F ×2 at 0.0793 0.5823 0.5293; neighbours 1 Li at 1.92 Å, 2 Mn at 2.10 Å
F ×2 at 0.1204 0.4569 0.7481; neighbours 2 Mn at 1.85–2.06 Å
F ×2 at 0.3522 0.5472 0.1264; neighbours 1 Mn at 1.83 Å, 2 Li at 1.93–1.97 Å
F ×2 at 0.3807 0.3884 0.3248; neighbours 2 Mn at 1.91–2.14 Å, 1 Li at 1.96 Å
F ×2 at 0.2663 0.1177 0.5710; neighbours 2 Li at 1.93–2.07 Å, 2 Mn at 2.12 Å
F ×2 at 0.3172 0.8634 0.7643; neighbours 1 Li at 2.02 Å, 2 Mn at 2.10–2.13 Å
F ×2 at 0.4549 0.1314 0.0548; neighbours 2 Li at 1.83–1.90 Å, 1 Mn at 1.89 Å
F ×2 at 0.5726 0.0815 0.4673; neighbours 1 Li at 1.91 Å, 2 Mn at 2.08–2.10 Å
F ×2 at 0.5002 0.9422 0.2517; neighbours 2 Mn at 1.83–2.07 Å
Volume 126.7 Å³ per formula unit, formation energy -32.42 eV per formula unit

### SrSn2Cl6O5
Space group P1 (No. 1), 28 atoms in the conventional cell
Cell: a = 7.030 Å, b = 8.935 Å, c = 11.510 Å, α = 101.35 °, β = 97.23 °, γ = 106.28 °
Sr ×1 at 0.1485 0.8652 0.7133; neighbours 3 O at 2.42–2.45 Å, 5 Cl at 3.02–3.68 Å
Sr ×1 at 0.8794 0.1104 0.2900; neighbours 4 O at 2.44–3.35 Å, 5 Cl at 3.01–3.59 Å
Sn ×1 at 0.3682 0.9287 0.0822; neighbours 2 O at 1.98–2.04 Å, 3 Cl at 2.30–2.42 Å
Sn ×1 at 0.9682 0.6012 0.3569; neighbours 2 O at 2.01–2.03 Å, 3 Cl at 2.29–2.35 Å
Sn ×1 at 0.6651 0.0407 0.9189; neighbours 2 O at 1.98–2.04 Å, 3 Cl at 2.30–2.43 Å
Sn ×1 at 0.0397 0.3701 0.6484; neighbours 2 O at 2.00–2.03 Å, 3 Cl at 2.28–2.35 Å
Cl ×1 at 0.1642 0.6660 0.0149; neighbours 1 Sn at 2.30 Å
Cl ×1 at 0.8671 0.7567 0.2359; neighbours 1 Sn at 2.33 Å, 1 Sr at 3.07 Å
Cl ×1 at 0.8688 0.3036 0.9827; neighbours 1 Sn at 2.30 Å
Cl ×1 at 0.1634 0.2177 0.7630; neighbours 1 Sn at 2.33 Å, 1 Sr at 3.06 Å
Cl ×1 at 0.4530 0.9194 0.2908; neighbours 1 Sn at 2.42 Å, 1 Sr at 3.01 Å
Cl ×1 at 0.2051 0.4973 0.2838; neighbours 1 Sn at 2.29 Å, 1 Sr at 3.59 Å
Cl ×1 at 0.5843 0.0371 0.7062; neighbours 1 Sn at 2.43 Å, 1 Sr at 3.04 Å
Cl ×1 at 0.8084 0.4740 0.7264; neighbours 1 Sn at 2.28 Å, 1 Sr at 3.68 Å
Cl ×1 at 0.1976 0.1184 0.1341; neighbours 1 Sn at 2.36 Å, 1 Sr at 3.03 Å
Cl ×1 at 0.6769 0.3761 0.2904; neighbours 1 Sn at 2.35 Å, 1 Sr at 3.09 Å
Cl ×1 at 0.8368 0.8507 0.8729; neighbours 1 Sn at 2.36 Å, 1 Sr at 3.02 Å
Cl ×1 at 0.3334 0.5949 0.7050; neighbours 1 Sn at 2.35 Å, 1 Sr at 3.04 Å
O ×1 at 0.3695 0.9634 0.9122; neighbours 2 Sn at 1.98–2.04 Å, 1 Sr at 2.44 Å
O ×1 at 0.9461 0.6628 0.5307; neighbours 1 Sn at 2.01 Å, 1 Sr at 2.45 Å
O ×1 at 0.6636 0.0104 0.0896; neighbours 2 Sn at 1.98–2.04 Å, 1 Sr at 2.44 Å
O ×1 at 0.0388 0.3307 0.4708; neighbours 1 Sn at 2.00 Å, 1 Sr at 2.45 Å
O ×1 at 0.4313 0.2395 0.4997; neighbours 1 O at 1.21 Å
O ×1 at 0.5561 0.5297 0.9703; neighbours 1 O at 1.21 Å
O ×1 at 0.2855 0.1218 0.4824; neighbours 1 O at 1.21 Å, 1 Sr at 3.35 Å
O ×1 at 0.4731 0.4378 0.0260; neighbours 1 O at 1.21 Å
O ×1 at 0.1345 0.7857 0.4985; neighbours 1 Sn at 2.03 Å, 1 Sr at 2.42 Å
O ×1 at 0.8737 0.1899 0.5043; neighbours 1 Sn at 2.03 Å, 1 Sr at 2.44 Å
Volume 333.9 Å³ per formula unit, formation energy -17.50 eV per formula unit